Crystal structures of W2P2O11 (computed, ±2 kcal/mol)

a) Pnnm, 185.8 Å³ per formula unit, relative energy 3.9 kcal/mol
   P: 4 O at 1.49–1.54 Å
   W: 6 O at 1.68–2.11 Å
   O: 0 to 1 P at 1.49–1.54 Å, 1 to 2 W at 1.68–2.11 Å

b) P2_1/m, 188.4 Å³ per formula unit, relative energy 0.4 kcal/mol
   P: 4 O at 1.49–1.55 Å
   W: 6 O at 1.69–2.17 Å
   O: 0 to 1 P at 1.49–1.55 Å, 1 to 2 W at 1.69–2.17 Å

c) Pnma, 194.0 Å³ per formula unit, relative energy 0.0 kcal/mol
   P: 4 O at 1.49–1.54 Å
   W: 6 O at 1.69–2.14 Å
   O: 0 to 1 P at 1.49–1.54 Å, 1 to 2 W at 1.69–2.14 Å

Crystal structures of W2P3O13 (±12 kJ/mol)

a) P-1, 252.2 Å³ per formula unit, relative energy 3.0 kJ/mol
   P: 4 O at 1.49–1.61 Å
   W: 6 O at 1.68–2.18 Å
   O: 0 to 2 P at 1.49–1.61 Å, 0 to 1 W at 1.68–2.18 Å
b) P2_1/c, 274.2 Å³ per formula unit, relative energy 3.4 kJ/mol
   P: 4 O at 1.48–1.60 Å
   W: 6 O at 1.68–2.22 Å
   O: 0 to 2 P at 1.48–1.60 Å, 0 to 1 W at 1.68–2.22 Å
c) P2_1/c, 240.9 Å³ per formula unit, relative energy 0.0 kJ/mol
   P: 4 O at 1.49–1.61 Å
   W: 6 O at 1.69–2.16 Å
   O: 0 to 2 P at 1.49–1.61 Å, 0 to 1 W at 1.69–2.16 Å